Lowest-energy products of mixtures of solids, 0 K (computed)

3 Ag2S + 2 Al = 6 Ag + Al2S3   -549 ± 40 kJ/mol
3 ThSe2 + 4 Sm = Th + 4 SmSe + 2 ThSe   -656 ± 50 kJ/mol
IrF4 + ThF4: no products of lower energy found
MgBr2 + Au: no products of lower energy found
ZrCl4 + Mo: no products of lower energy found
3 HgBr2 + 2 Gd = 3 Hg + 2 GdBr3   -1133 ± 20 kJ/mol

3 WBr4 + 4 Sc ⟶ 3 W + 4 ScBr3   -501 ± 9 kcal/mol
Sb2Se3 + 3 P2Se5 ⟶ 6 Se + 3 PSe + Sb2P3Se9   -16 ± 20 kcal/mol